# Crystal structures (calculated, from a machine-learned potential, ±3 kJ/mol per atom)

### LiV5O10
Space group P1 (No. 1), 16 atoms in the conventional cell
Cell: a = 5.290 Å, b = 5.479 Å, c = 7.163 Å, α = 81.00 °, β = 69.14 °, γ = 61.71 °
Li ×1 at 0.9739 0.9987 0.0393
V ×1 at 0.6084 0.0114 0.8123
V ×1 at 0.1938 0.9953 0.5744
V ×1 at 0.8115 0.5141 0.4235
V ×1 at 0.4035 0.4929 0.2017
V ×1 at 0.9733 0.5002 0.9717
O ×1 at 0.0242 0.7928 0.7959
O ×1 at 0.6287 0.7971 0.5875
O ×1 at 0.3436 0.7547 0.3936
O ×1 at 0.9947 0.6753 0.1748
O ×1 at 0.5781 0.6931 0.9764
O ×1 at 0.2102 0.3146 0.4196
O ×1 at 0.8148 0.3169 0.2098
O ×1 at 0.4922 0.2252 0.0035
O ×1 at 0.1692 0.2023 0.8143
O ×1 at 0.7799 0.2154 0.6018
Volume 170.8 Å³ per formula unit, formation energy -3829 kJ/mol

### NaBa3Ru2O9
Space group Amm2 (No. 38), 240 atoms in the conventional cell
Cell: a = 14.362 Å, b = 11.678 Å, c = 20.226 Å
Ba ×4 at 0.0000 0.7486 0.7527
Ba ×4 at 0.5000 0.2533 0.2481
Ba ×4 at 0.1577 0.0000 0.8384
Ba ×4 at 0.3479 0.5000 0.1642
Ba ×8 at 0.1621 0.2493 0.0812
Ba ×2 at 0.0000 0.5000 0.0017
Ba ×2 at 0.0000 0.0000 0.0013
Ba ×4 at 0.6533 0.0000 0.1616
Ba ×8 at 0.6603 0.2467 0.9178
Ba ×4 at 0.8471 0.5000 0.8376
Ba ×2 at 0.5000 0.0000 0.9973
Ba ×2 at 0.5000 0.5000 0.9984
Na ×8 at 0.7498 0.2497 0.7501
Na ×4 at 0.2504 0.5000 0.9999
Na ×4 at 0.7497 0.0000 0.9999
Ru ×8 at 0.0928 0.7499 0.9177
Ru ×4 at 0.4031 0.5000 0.8305
Ru ×4 at 0.5944 0.0000 0.8319
Ru ×8 at 0.4071 0.7498 0.0823
Ru ×4 at 0.9040 0.0000 0.1683
Ru ×4 at 0.9031 0.5000 0.1694
O ×8 at 0.3402 0.3668 0.0428
O ×8 at 0.3387 0.7497 0.1601
O ×8 at 0.3388 0.1167 0.7927
O ×8 at 0.1601 0.1172 0.2073
O ×8 at 0.1610 0.7494 0.8398
O ×4 at 0.0000 0.1352 0.8792
O ×4 at 0.5000 0.6344 0.1209
O ×8 at 0.1595 0.3671 0.9573
O ×8 at 0.1606 0.1331 0.9566
O ×4 at 0.8352 0.5000 0.0919
O ×2 at 0.5000 0.5000 0.7558
O ×8 at 0.3436 0.3795 0.7942
O ×4 at 0.8387 0.0000 0.0901
O ×2 at 0.5000 0.0000 0.7557
O ×4 at 0.5000 0.7502 0.0056
O ×4 at 0.5000 0.8858 0.8697
O ×8 at 0.6607 0.1330 0.0436
O ×4 at 0.5000 0.1350 0.1209
O ×4 at 0.0000 0.1114 0.1310
O ×4 at 0.0000 0.7503 0.9945
O ×4 at 0.5000 0.6068 0.8695
O ×4 at 0.0000 0.3932 0.1302
O ×4 at 0.3353 0.5000 0.9079
O ×4 at 0.0000 0.3657 0.8790
O ×4 at 0.6614 0.0000 0.9101
O ×8 at 0.8440 0.6210 0.2054
O ×2 at 0.0000 0.5000 0.2440
O ×2 at 0.0000 0.0000 0.2430
Volume 212.0 Å³ per formula unit, formation energy -2960 kJ/mol

### Ba8Mn8O21
Space group Pm (No. 6), 37 atoms in the conventional cell
Cell: a = 5.660 Å, b = 9.303 Å, c = 9.844 Å, β = 90.38 °
Ba ×2 at 0.0067 0.2630 0.9994
Ba ×1 at 0.4897 0.0000 0.1671
Ba ×2 at 0.5068 0.7794 0.5047
Ba ×1 at 0.9948 0.5000 0.3325
Ba ×1 at 0.0073 0.0000 0.6645
Ba ×1 at 0.5071 0.5000 0.8368
Mn ×2 at 0.5024 0.6455 0.1652
Mn ×2 at 0.0011 0.1383 0.3335
Mn ×2 at 0.9829 0.6415 0.6654
Mn ×2 at 0.4849 0.1398 0.8296
O ×2 at 0.7507 0.7477 0.2584
O ×1 at 0.7227 0.5000 0.1125
O ×2 at 0.5098 0.2376 0.9960
O ×1 at 0.2829 0.5000 0.1098
O ×2 at 0.2518 0.2528 0.2578
O ×2 at 0.2552 0.7283 0.7328
O ×1 at 0.2218 0.0000 0.4049
O ×1 at 0.9948 0.0000 0.1868
O ×2 at 0.0074 0.2521 0.4952
O ×1 at 0.0033 0.5000 0.8066
O ×1 at 0.7843 0.0000 0.4075
O ×1 at 0.7676 0.5000 0.5833
O ×2 at 0.7563 0.2300 0.7629
O ×1 at 0.5034 0.0000 0.6853
O ×1 at 0.2683 0.0000 0.9059
Volume 518.4 Å³ per formula unit, formation energy -9209 kJ/mol

### Ag2MgV4O11
Space group Cm (No. 8), 36 atoms in the conventional cell
Cell: a = 15.133 Å, b = 3.697 Å, c = 9.049 Å, β = 123.37 °
Mg ×2 at 0.9890 0.5000 0.0492
V ×2 at 0.1442 0.5000 0.4187
V ×2 at 0.8517 0.5000 0.5792
V ×2 at 0.3085 0.5000 0.8084
V ×2 at 0.6706 0.5000 0.1591
Ag ×2 at 0.9005 0.0000 0.3122
Ag ×2 at 0.0775 0.0000 0.6894
O ×2 at 0.0116 0.5000 0.3007
O ×2 at 0.9815 0.5000 0.6761
O ×2 at 0.1737 0.5000 0.6647
O ×2 at 0.8126 0.5000 0.3404
O ×2 at 0.8314 0.0000 0.0055
O ×2 at 0.1870 0.0000 0.9986
O ×2 at 0.5203 0.5000 0.0292
O ×2 at 0.3479 0.0000 0.8060
O ×2 at 0.8189 0.0000 0.5905
O ×2 at 0.1792 0.0000 0.4363
O ×2 at 0.6564 0.0000 0.2107
Volume 211.4 Å³ per formula unit, formation energy -3654 kJ/mol

# Crystal structures (±1.2 kcal/mol per atom)

### Dy2AgZn
Space group Fm-3m (No. 225), 16 atoms in the conventional cell
Cell: a = 7.143 Å
Dy ×8; neighbours 4 Ag at 3.09 Å, 4 Zn at 3.09 Å, 6 Dy at 3.57 Å
Zn ×4; neighbours 8 Dy at 3.09 Å
Ag ×4; neighbours 8 Dy at 3.09 Å
Volume 91.1 Å³ per formula unit, formation energy -29 kcal/mol

### MgGdPd
Space group P-62m (No. 189), 9 atoms in the conventional cell
Cell: a = 7.441 Å, c = 4.051 Å
Gd ×3; neighbours 5 Pd at 3.02–3.08 Å, 6 Mg at 3.26–3.36 Å, 6 Gd at 3.88–4.05 Å
Mg ×3; neighbours 4 Pd at 2.71–2.88 Å, 2 Mg at 3.13 Å, 6 Gd at 3.26–3.36 Å
Pd ×2; neighbours 3 Mg at 2.88 Å, 6 Gd at 3.02 Å
Pd ×1; neighbours 6 Mg at 2.71 Å, 3 Gd at 3.08 Å
Volume 64.7 Å³ per formula unit, formation energy -46 kcal/mol

### Mo2N3
Space group P-1 (No. 2), 20 atoms in the conventional cell
Cell: a = 5.071 Å, b = 5.115 Å, c = 8.820 Å, α = 90.94 °, β = 104.44 °, γ = 98.58 °
Mo ×2; neighbours 6 N at 1.93–2.37 Å, 2 Mo at 2.82–2.85 Å
Mo ×2; neighbours 6 N at 2.02–2.20 Å, 4 Mo at 2.69–2.84 Å
Mo ×2; neighbours 6 N at 1.92–2.14 Å, 4 Mo at 2.63–2.85 Å
Mo ×2; neighbours 6 N at 1.94–2.31 Å, 1 Mo at 2.63 Å
N ×2; neighbours 4 Mo at 1.94–2.18 Å
N ×2; neighbours 4 Mo at 1.98–2.18 Å
N ×2; neighbours 4 Mo at 1.94–2.20 Å
N ×2; neighbours 4 Mo at 1.95–2.37 Å
N ×2; neighbours 4 Mo at 1.92–2.31 Å
N ×2; neighbours 4 Mo at 2.02–2.12 Å
Volume 54.7 Å³ per formula unit, formation energy -17 kcal/mol

### TmCo5Si3
Space group P6_3/m (No. 176), 54 atoms in the conventional cell
Cell: a = 14.617 Å, c = 3.667 Å
Tm ×6; neighbours 7 Si at 2.87–3.69 Å, 12 Co at 2.92–3.48 Å, 2 Tm at 3.67 Å
Co ×6; neighbours 4 Si at 2.30–2.32 Å, 5 Co at 2.48–2.72 Å, 3 Tm at 2.92–3.15 Å
Co ×6; neighbours 4 Si at 2.28–2.32 Å, 5 Co at 2.48–2.70 Å, 3 Tm at 2.99–3.14 Å
Co ×6; neighbours 3 Si at 2.25–2.42 Å, 9 Co at 2.49–2.95 Å, 1 Tm at 3.48 Å
Co ×6; neighbours 5 Si at 2.25–2.38 Å, 6 Co at 2.59–2.72 Å, 2 Tm at 3.22–3.28 Å
Co ×6; neighbours 4 Si at 2.24–2.30 Å, 5 Co at 2.49–2.80 Å, 3 Tm at 3.03–3.09 Å
Si ×6; neighbours 6 Co at 2.29–2.38 Å, 2 Si at 2.63 Å, 2 Tm at 2.87 Å
Si ×6; neighbours 7 Co at 2.24–2.42 Å, 2 Tm at 2.91 Å
Si ×6; neighbours 7 Co at 2.25–2.32 Å, 3 Tm at 2.87–3.69 Å
Volume 113.1 Å³ per formula unit, formation energy -120 kcal/mol

### CaB2H8
Space group Pbca (No. 61), 88 atoms in the conventional cell
Cell: a = 7.223 Å, b = 13.151 Å, c = 8.611 Å
Ca ×8; neighbours 11 H at 2.30–2.97 Å, 5 B at 2.64–2.93 Å
B ×8; neighbours 4 H at 1.22 Å, 2 Ca at 2.64–2.75 Å
B ×8; neighbours 4 H at 1.21 Å, 3 Ca at 2.75–2.93 Å
H ×8; neighbours 1 B at 1.22 Å, 1 Ca at 2.31 Å
H ×8; neighbours 1 B at 1.22 Å, 1 Ca at 2.34 Å
H ×8; neighbours 1 B at 1.22 Å, 2 Ca at 2.42–2.48 Å
H ×8; neighbours 1 B at 1.22 Å, 1 Ca at 2.30 Å
H ×8; neighbours 1 B at 1.22 Å, 1 Ca at 2.32 Å
H ×8; neighbours 1 B at 1.21 Å, 1 Ca at 2.34 Å
H ×8; neighbours 1 B at 1.23 Å, 2 Ca at 2.33–2.97 Å
H ×8; neighbours 1 B at 1.22 Å, 2 Ca at 2.41–2.45 Å
Volume 102.2 Å³ per formula unit, formation energy -95 kcal/mol

### FeSO4
Space group Pnma (No. 62), 24 atoms in the conventional cell
Cell: a = 8.680 Å, b = 6.747 Å, c = 4.766 Å
Fe ×4; neighbours 6 O at 2.01–2.27 Å
S ×4; neighbours 4 O at 1.46–1.49 Å
O ×4; neighbours 1 S at 1.48 Å, 2 Fe at 2.27 Å
O ×4; neighbours 1 S at 1.49 Å, 2 Fe at 2.14 Å
O ×8; neighbours 1 S at 1.46 Å, 1 Fe at 2.01 Å
Volume 69.8 Å³ per formula unit, formation energy -226 kcal/mol

### Ba2BiSbO6
Space group P1 (No. 1), 10 atoms in the conventional cell
Cell: a = 5.444 Å, b = 5.948 Å, c = 6.960 Å, α = 111.55 °, β = 100.14 °, γ = 103.75 °
Ba ×1; neighbours 9 O at 2.65–3.16 Å
Ba ×1; neighbours 7 O at 2.57–2.84 Å
Bi ×1; neighbours 3 O at 2.31–2.41 Å
Sb ×1; neighbours 4 O at 1.92–2.29 Å
O ×1; neighbours 1 O at 1.50 Å, 1 Bi at 2.41 Å, 3 Ba at 2.73–3.16 Å
O ×1; neighbours 1 O at 1.50 Å, 1 Sb at 2.23 Å, 3 Ba at 2.76–3.02 Å
O ×1; neighbours 1 Sb at 1.97 Å, 1 Bi at 2.31 Å, 2 Ba at 2.63–2.66 Å
O ×1; neighbours 1 O at 1.51 Å, 1 Bi at 2.35 Å, 3 Ba at 2.80–2.84 Å
O ×1; neighbours 1 O at 1.51 Å, 1 Sb at 2.29 Å, 3 Ba at 2.61–2.92 Å
O ×1; neighbours 1 Sb at 1.92 Å, 2 Ba at 2.57–2.65 Å
Volume 194.8 Å³ per formula unit, formation energy -358 kcal/mol

### MgFe3P3O13
Space group P2_1/m (No. 11), 40 atoms in the conventional cell
Cell: a = 7.481 Å, b = 6.256 Å, c = 9.864 Å, β = 100.35 °
Mg ×2; neighbours 7 O at 2.05–2.41 Å
Fe ×2; neighbours 6 O at 1.86–2.31 Å
Fe ×2; neighbours 5 O at 1.86–1.98 Å
Fe ×2; neighbours 6 O at 1.97–2.08 Å
P ×2; neighbours 4 O at 1.52–1.54 Å
P ×2; neighbours 4 O at 1.51–1.55 Å
P ×2; neighbours 4 O at 1.52–1.54 Å
O ×2; neighbours 1 P at 1.54 Å, 2 Fe at 1.93–2.03 Å
O ×4; neighbours 1 P at 1.54 Å, 1 Fe at 1.98 Å, 1 Mg at 2.39 Å
O ×2; neighbours 1 P at 1.51 Å, 1 Fe at 1.88 Å
O ×4; neighbours 1 P at 1.54 Å, 1 Fe at 2.02 Å, 1 Mg at 2.41 Å
O ×2; neighbours 1 P at 1.52 Å, 1 Fe at 1.94 Å
O ×2; neighbours 3 Fe at 1.86–1.97 Å
O ×2; neighbours 1 P at 1.53 Å, 1 Fe at 1.86 Å
O ×4; neighbours 1 P at 1.53 Å, 1 Fe at 1.97 Å, 1 Mg at 2.24 Å
O ×2; neighbours 1 P at 1.52 Å, 1 Mg at 2.05 Å, 1 Fe at 2.31 Å
O ×2; neighbours 1 P at 1.55 Å, 2 Fe at 2.08 Å
Volume 227.1 Å³ per formula unit, formation energy -1067 kcal/mol